Crystal structures of Sm2Co17 (computed, ±7 meV/atom)

a) P6_3/mmc, 242.7 Å³ per formula unit, energy above the lowest 2 meV/atom; a = 8.321 Å, c = 8.096 Å
   Sm (0.000, 0.000, 0.750): 18 Co at 2.96–3.24 Å, 5 Sm at 4.05–4.80 Å
   Sm (0.333, 0.667, 0.250): 20 Co at 2.89–3.14 Å, 3 Sm at 4.80 Å
   Co (0.333, 0.667, 0.893): 13 Co at 2.31–2.66 Å, 1 Sm at 2.89 Å
   Co (0.500, 0.500, 0.000): 10 Co at 2.39–2.55 Å, 2 Sm at 3.14 Å
   Co (0.329, 0.377, 0.750): 10 Co at 2.34–2.66 Å, 2 Sm at 2.96–3.01 Å
   Co (0.167, 0.833, 0.019): 9 Co at 2.41–2.61 Å, 3 Sm at 3.04–3.24 Å

b) R-3m, 242.8 Å³ per formula unit, energy above the lowest 0 meV/atom; a = 8.324 Å, c = 12.137 Å
   Sm (0.333, 0.667, 0.323): 19 Co at 2.99–3.23 Å, 4 Sm at 3.79–4.81 Å
   Co (0.333, 0.667, 0.571): 13 Co at 2.33–2.66 Å, 1 Sm at 3.01 Å
   Co (0.500, 0.000, 0.500): 10 Co at 2.37–2.55 Å, 2 Sm at 3.23 Å
   Co (0.287, 0.000, 0.000): 10 Co at 2.37–2.66 Å, 2 Sm at 2.99 Å
   Co (0.671, 0.835, 0.179): 9 Co at 2.39–2.58 Å, 3 Sm at 2.99–3.18 Å


Relaxed crystal structure (±0.05 eV/atom)

### SmCo4Cu
Space group P-6m2 (No. 187), 6 atoms in the conventional cell
Cell: a = 4.943 Å, c = 4.014 Å
Sm ×1 at 0.0000 0.0000 0.5000; neighbours 15 Co at 2.85–3.18 Å, 3 Cu at 2.85 Å, 8 Sm at 4.01–4.94 Å
Co ×1 at 0.6667 0.3333 0.5000; neighbours 6 Co at 2.46 Å, 3 Cu at 2.85 Å, 3 Sm at 2.85 Å
Co ×3 at 0.9982 0.4991 0.0000; neighbours 6 Co at 2.46–2.48 Å, 2 Cu at 2.47 Å, 4 Sm at 3.18 Å
Cu ×1 at 0.3333 0.6667 0.5000; neighbours 9 Co at 2.47–2.85 Å, 3 Sm at 2.85 Å
Volume 85.0 Å³ per formula unit, formation energy −0.072 eV/atom
Same arrangement of atoms: ThFeCo4, CeCo4Cu, ThFeNi4


Relaxed crystal structures (±0.05 eV per atom)

### SmCo3
Space group R-3m (No. 166), 36 atoms in the conventional cell
Cell: a = 5.025 Å, c = 24.495 Å
Sm ×6 at 0.6667 0.3333 0.1927; neighbours 12 Co at 2.91–3.11 Å, 4 Sm at 3.17–3.44 Å
Sm ×3 at 0.0000 0.0000 0.0000; neighbours 18 Co at 2.90–3.20 Å, 2 Sm at 3.44 Å
Co ×18 at 0.6651 0.8325 0.2527; neighbours 7 Co at 2.45–2.55 Å, 5 Sm at 2.91–3.20 Å
Co ×6 at 0.6667 0.3333 0.0004; neighbours 9 Co at 2.45–2.90 Å, 3 Sm at 2.90 Å
Co ×3 at 0.3333 0.6667 0.1667; neighbours 6 Co at 2.55 Å, 6 Sm at 2.97 Å
Volume 59.5 Å³ per formula unit, formation energy -0.49 eV per formula unit

### SmCo2
Space group Fd-3m (No. 227), 24 atoms in the conventional cell, origin choice 2
Cell: a = 7.235 Å
Sm ×8 at 0.3750 0.8750 0.3750; neighbours 12 Co at 3.00 Å, 4 Sm at 3.13 Å
Co ×16 at 0.0000 0.0000 0.5000; neighbours 6 Co at 2.56 Å, 6 Sm at 3.00 Å
Volume 47.3 Å³ per formula unit, formation energy -0.45 eV per formula unit

### Sm2Co17
Space group P6_3/mmc (No. 194), 38 atoms in the conventional cell
Cell: a = 8.321 Å, c = 8.096 Å
Sm ×2 at 0.0000 0.0000 0.7500; neighbours 18 Co at 2.96–3.24 Å, 5 Sm at 4.05–4.80 Å
Sm ×2 at 0.3333 0.6667 0.2500; neighbours 20 Co at 2.89–3.14 Å, 3 Sm at 4.80 Å
Co ×4 at 0.3333 0.6667 0.8927; neighbours 13 Co at 2.31–2.66 Å, 1 Sm at 2.89 Å
Co ×6 at 0.5000 0.5000 0.0000; neighbours 10 Co at 2.39–2.55 Å, 2 Sm at 3.14 Å
Co ×12 at 0.3291 0.3771 0.7500; neighbours 10 Co at 2.34–2.66 Å, 2 Sm at 2.96–3.01 Å
Co ×12 at 0.1667 0.8333 0.0191; neighbours 9 Co at 2.41–2.61 Å, 3 Sm at 3.04–3.24 Å
Volume 242.7 Å³ per formula unit, formation energy -1.35 eV per formula unit

### SmCo12
Space group I4/mmm (No. 139), 26 atoms in the conventional cell
Cell: a = 8.841 Å, c = 4.103 Å
Sm ×2 at 0.5000 0.5000 0.5000; neighbours 24 Co at 2.69–4.11 Å, 2 Sm at 4.10 Å
Co ×8 at 0.0000 0.7693 0.5000; neighbours 12 Co at 2.40–2.88 Å, 2 Sm at 2.89 Å
Co ×8 at 0.7149 0.7149 0.5000; neighbours 14 Co at 2.23–3.34 Å, 3 Sm at 2.69–4.11 Å
Co ×8 at 0.0000 0.3718 0.0000; neighbours 15 Co at 2.27–3.34 Å, 1 Sm at 3.29 Å
Volume 160.3 Å³ per formula unit, formation energy 2.06 eV per formula unit


Crystal structures of SmCrO3 (±3 kJ/mol)

a) Pm-3m, 55.1 Å³ per formula unit, energy above the lowest 77.1 kJ/mol; a = 3.804 Å
   Sm (0.000, 0.000, 0.000): 12 O at 2.69 Å
   Cr (0.500, 0.500, 0.500): 6 O at 1.90 Å
   O (0.000, 0.500, 0.500): 2 Cr at 1.90 Å, 4 Sm at 2.69 Å
b) Pnma, 55.9 Å³ per formula unit, energy above the lowest 0.0 kJ/mol; a = 5.516 Å, b = 7.606 Å, c = 5.331 Å
   Sm (0.557, 0.250, 0.513): 10 O at 2.29–3.27 Å
   Cr (0.500, 0.000, 0.000): 6 O at 1.97–1.99 Å
   O (0.973, 0.250, 0.408): 2 Cr at 1.97 Å, 4 Sm at 2.29–3.27 Å
   O (0.797, 0.048, 0.800): 2 Cr at 1.98 Å, 3 Sm at 2.32–2.66 Å


Crystal structures of Sm4CrS7 (±7 meV/atom)

A) P2_1, 309.4 Å³ per formula unit, relative energy 63 meV/atom; a = 10.382 Å, b = 6.614 Å, c = 10.394 Å, β = 119.9 °
   Sm: 6 S at 2.76–2.83 Å
   Cr: 4 S at 2.41–2.43 Å
   S: 3 to 4 Sm at 2.76–2.83 Å, 0 to 1 Cr at 2.41–2.43 Å

B) P1, 270.1 Å³ per formula unit, relative energy 0 meV/atom; a = 6.772 Å, b = 9.381 Å, c = 9.703 Å, α = 61.3 °, β = 89.6 °, γ = 87.9 °
   Sm: 7 to 8 S at 2.63–3.76 Å
   Cr: 6 S at 2.42–3.00 Å
   S: 3 to 5 Sm at 2.63–3.76 Å, 0 to 2 Cr at 2.42–3.00 Å


Cs2MSmCl6 in Fm-3m (No. 225): M = Li, Na, K and Rb (±0.03 eV per atom)

| compound | a (Å) | formation energy (eV per formula unit) |
| --- | --- | --- |
| Cs2LiSmCl6 | 10.441 | -24.72 |
| Cs2NaSmCl6 | 10.724 | -24.74 |
| Cs2KSmCl6 | 11.163 | -24.69 |
| Cs2RbSmCl6 | 11.398 | -24.45 |